# Mixtures of solids and their lowest-energy products at 0 K (calculated)

12 SnBr4 + 16 Rh = 10 RhBr3 + 9 SnBr2 + 3 Rh2Sn   -106 ± 80 kJ/mol
3 MnO2 + 5 K = K2Mn2O3 + K3MnO3   -782 ± 30 kJ/mol
2 FeBr3 + 2 Cr = Fe + 2 CrBr2 + FeBr2   -308 ± 19 kJ/mol

* * *

SnBr4 + NdBr3: no products of lower energy found
LuBr3 + TlBr: no products of lower energy found
2 Al2O3 + 3 Ce = CeAl2 + 2 CeAlO3   -4.12 ± 0.3 eV
SmBr3 + BeBr2: no products of lower energy found
CrF3 + UF6: no products of lower energy found
Cs2Te + U: no products of lower energy found
SiI4 + 2 Mg = Si + 2 MgI2   -5.47 ± 0.14 eV
OsSe2 + 2 Ni = Os + 2 NiSe   -0.73 ± 0.19 eV
TbI3 + Tc: no products of lower energy found
TlBr3 + 2 CsBr = Cs2TlBr5   -0.62 ± 0.06 eV

* * *

# Sn bromides (±0.7 kcal/mol per atom of the compound)

| compound | Br per Sn | formation energy per Sn (kcal/mol) | formation energy per Br (kcal/mol) |
| --- | --- | --- | --- |
| SnBr2 | 2.00 | -58 | -29 |
| SnBr4 | 4.00 | -89 | -22 |

* * *

# Mixtures of solids and their lowest-energy products at 0 K

SnBr2 + 2 HBr -> H2 + SnBr4   -4 ± 9 kcal/mol
Ag2S + MgS: no products of lower energy found
Tl2Te3 + 6 Li -> 2 Tl + 3 Li2Te   -230 ± 10 kcal/mol